## Crystal structures (calculated, ±5 kJ/mol per atom)

WN2
Space group P4_2nm (No. 102), 6 atoms in the conventional cell
Cell: a = 4.835 Å, c = 3.017 Å
W ×2 at 0.5000 0.5000 0.9283
N ×4 at 0.7990 0.7990 0.0359
Volume 35.3 Å³ per formula unit, formation energy -22 kJ/mol

WN2
Space group Cc (No. 9), 12 atoms in the conventional cell
Cell: a = 5.636 Å, b = 5.645 Å, c = 5.448 Å, β = 119.07 °
W ×4 at 0.5930 0.3350 0.9703
N ×4 at 0.3562 0.8822 0.4472
N ×4 at 0.4259 0.6180 0.0825
Volume 37.9 Å³ per formula unit, formation energy -11 kJ/mol

W43N38
Space group Cm (No. 8), 162 atoms in the conventional cell
Cell: a = 15.399 Å, b = 2.866 Å, c = 46.604 Å, β = 92.66 °
W: neighbours 3 to 6 N at 1.88–2.47 Å, 4 to 10 W at 2.66–2.89 Å
N: neighbours 3 to 6 W at 1.88–2.47 Å
Volume 1027.5 Å³ per formula unit, formation energy 1776 kJ/mol

### WN2
Space group P2_1/c (No. 14), 36 atoms in the conventional cell
Cell: a = 5.380 Å, b = 9.332 Å, c = 12.338 Å, β = 99.13 °
W ×4 at 0.1361 0.2955 0.6364; neighbours 4 N at 1.80–1.92 Å
W ×4 at 0.6572 0.0367 0.6864; neighbours 5 N at 1.84–2.36 Å
W ×4 at 0.1104 0.6733 0.1273; neighbours 4 N at 1.83–1.90 Å
N ×4 at 0.5884 0.6827 0.8476; neighbours 2 W at 1.80–1.90 Å
N ×4 at 0.0811 0.4894 0.8928; neighbours 2 W at 1.83–1.89 Å
N ×4 at 0.9768 0.2940 0.4927; neighbours 2 W at 1.84–1.86 Å
N ×4 at 0.7275 0.9781 0.8301; neighbours 2 W at 1.84–1.88 Å
N ×4 at 0.5671 0.1079 0.3696; neighbours 2 W at 1.83–1.87 Å
N ×4 at 0.0828 0.7629 0.2632; neighbours 3 W at 1.90–2.36 Å
Volume 51.0 Å³ per formula unit, formation energy 42 kJ/mol

---

### YWN3
Space group Ama2 (No. 40), 20 atoms in the conventional cell
Cell: a = 3.747 Å, b = 14.459 Å, c = 5.391 Å
Y ×4 at 0.7500 0.3311 0.2632; neighbours 6 N at 2.30–2.52 Å
W ×4 at 0.2500 0.4117 0.7115; neighbours 5 N at 1.79–2.14 Å
N ×4 at 0.7500 0.1977 0.0318; neighbours 1 W at 1.85 Å, 3 Y at 2.30–2.40 Å
N ×4 at 0.7500 0.4446 0.6173; neighbours 3 W at 2.00–2.14 Å, 1 Y at 2.52 Å
N ×4 at 0.2500 0.3845 0.0360; neighbours 1 W at 1.79 Å, 2 Y at 2.37 Å
Volume 73.0 Å³ per formula unit, formation energy −470 kJ/mol

---

### YWN3
Space group C2/c (No. 15), 40 atoms in the conventional cell
Cell: a = 10.837 Å, b = 9.311 Å, c = 6.147 Å, β = 109.76 °
Y ×4 at 0.5000 0.1942 0.2500; neighbours 8 N at 2.36–3.13 Å
Y ×4 at 0.5000 0.5871 0.2500; neighbours 6 N at 2.28–2.40 Å
W ×8 at 0.7092 0.0930 0.7423; neighbours 4 N at 1.78–1.93 Å
N ×8 at 0.6358 0.2623 0.6438; neighbours 1 W at 1.78 Å, 2 Y at 2.28–2.45 Å
N ×8 at 0.6384 0.0156 0.9672; neighbours 2 W at 1.90–1.93 Å, 2 Y at 2.55–3.13 Å
N ×8 at 0.3895 0.3876 0.3498; neighbours 1 W at 1.85 Å, 3 Y at 2.36–2.40 Å
Volume 73.0 Å³ per formula unit, formation energy −472 kJ/mol

---

### YWN3
Space group P2_1/m (No. 11), 10 atoms in the conventional cell
Cell: a = 5.679 Å, b = 3.633 Å, c = 7.871 Å, β = 108.50 °
Y ×2 at 0.2004 0.7500 0.8976; neighbours 6 N at 2.33–2.42 Å
W ×2 at 0.3836 0.7500 0.3196; neighbours 5 N at 1.82–2.16 Å
N ×2 at 0.4387 0.2500 0.8370; neighbours 1 W at 1.82 Å, 3 Y at 2.40–2.42 Å
N ×2 at 0.9300 0.2500 0.8482; neighbours 1 W at 1.85 Å, 3 Y at 2.33 Å
N ×2 at 0.6365 0.7500 0.5897; neighbours 3 W at 1.97–2.16 Å
Volume 77.0 Å³ per formula unit, formation energy −464 kJ/mol